## Crystal structures (computed, ±0.07 eV/atom)

Hg2Mo5O16
Space group P2/c (No. 13), 46 atoms in the conventional cell
Cell: a = 9.181 Å, b = 5.475 Å, c = 14.218 Å, β = 110.83 °
Hg ×4 at 0.0946 0.6961 0.7044
Mo ×2 at 0.5000 0.6382 0.7500
Mo ×4 at 0.2668 0.2766 0.5704
Mo ×4 at 0.3695 0.1776 0.9105
O ×4 at 0.0910 0.3296 0.4777
O ×4 at 0.1901 0.1458 0.8207
O ×4 at 0.2249 0.0455 0.6362
O ×4 at 0.2857 0.5495 0.6640
O ×4 at 0.4871 0.6681 0.3433
O ×4 at 0.4400 0.8327 0.8240
O ×4 at 0.3788 0.8987 0.9985
O ×4 at 0.3434 0.5941 0.4855
Volume 334.0 Å³ per formula unit, formation energy -1.755 eV/atom

Tm2Co7
Space group R-3m (No. 166), 54 atoms in the conventional cell
Cell: a = 4.942 Å, c = 35.833 Å
Tm ×6 at 0.0000 0.0000 0.9481
Tm ×6 at 0.0000 0.0000 0.8514
Co ×3 at 0.6667 0.3333 0.8333
Co ×6 at 0.0000 0.0000 0.7215
Co ×6 at 0.6667 0.3333 0.9447
Co ×9 at 0.8333 0.6667 0.6667
Co ×18 at 0.0015 0.5007 0.8903
Volume 126.3 Å³ per formula unit, formation energy -0.171 eV/atom
Same arrangement of atoms: Nd2Ir7, Ho2Co7, Sm2Co7, Er2Co7

NaIn3
Space group I4/mmm (No. 139), 8 atoms in the conventional cell
Cell: a = 4.606 Å, c = 9.310 Å
Na ×2 at 0.5000 0.5000 0.5000
In ×4 at 0.5000 0.0000 0.7500
In ×2 at 0.5000 0.5000 0.0000
Volume 98.8 Å³ per formula unit, formation energy -0.090 eV/atom
Same arrangement of atoms: PtHg3, AgAu3, MgHg3, Ag3Cd

Ti2Cu
Space group Fd-3m (No. 227), 96 atoms in the conventional cell, origin choice 2
Cell: a = 11.426 Å
Ti ×16 at 0.0000 0.2500 0.7500
Ti ×48 at 0.8750 0.3750 0.1898
Cu ×32 at 0.7894 0.4606 0.9606
Volume 46.6 Å³ per formula unit, formation energy -0.001 eV/atom
Same arrangement of atoms: Mg2Pd

PuSb3
Space group P6_3/mmc (No. 194), 8 atoms in the conventional cell
Cell: a = 6.406 Å, c = 5.759 Å
Pu ×2 at 0.6667 0.3333 0.2500
Sb ×6 at 0.3462 0.1731 0.7500
Volume 102.3 Å³ per formula unit, formation energy -0.486 eV/atom

PaBi3
Space group I4/mmm (No. 139), 8 atoms in the conventional cell
Cell: a = 4.570 Å, c = 10.804 Å
Pa ×2 at 0.0000 0.0000 0.0000
Bi ×4 at 0.0000 0.5000 0.2500
Bi ×2 at 0.0000 0.0000 0.5000
Volume 112.8 Å³ per formula unit, formation energy -0.245 eV/atom
Same arrangement of atoms: TiGa3

Nd3Zn
Space group I4/mmm (No. 139), 8 atoms in the conventional cell
Cell: a = 4.708 Å, c = 9.810 Å
Nd ×4 at 0.5000 0.0000 0.7500
Nd ×2 at 0.0000 0.0000 0.5000
Zn ×2 at 0.5000 0.5000 0.5000
Volume 108.7 Å³ per formula unit, formation energy -0.060 eV/atom
Same arrangement of atoms: Pm3Hg, Sm3Hg, Nd3Hg

HoIO
Space group R-3m (No. 166), 18 atoms in the conventional cell
Cell: a = 3.883 Å, c = 31.656 Å
Ho ×6 at 0.3333 0.6667 0.0440
I ×6 at 0.0000 0.0000 0.1117
O ×6 at 0.0000 0.0000 0.3066
Volume 68.9 Å³ per formula unit, formation energy -2.946 eV/atom
Same arrangement of atoms: HfNI, ZrNI, ZrNBr, HoBrO